# Relaxed crystal structures (calculated, from a machine-learned potential, ±5 kJ/mol per atom)

Ba4RuN4
Space group P-1 (No. 2), 18 atoms in the conventional cell
Cell: a = 6.768 Å, b = 6.803 Å, c = 9.282 Å, α = 72.39 °, β = 80.28 °, γ = 66.19 °
Ba ×2 at 0.8273 0.6077 0.1366; neighbours 6 N at 2.72–2.96 Å
Ba ×2 at 0.6959 0.2019 0.9874; neighbours 5 N at 2.60–3.40 Å
Ba ×2 at 0.7316 0.5001 0.5782; neighbours 5 N at 2.56–3.14 Å
Ba ×2 at 0.2286 0.9463 0.6118; neighbours 5 N at 2.71–3.07 Å
Ru ×2 at 0.7567 0.8642 0.7545; neighbours 4 N at 1.83–2.11 Å
N ×2 at 0.9942 0.6990 0.6070; neighbours 1 Ru at 2.11 Å, 5 Ba at 2.56–2.75 Å
N ×2 at 0.9832 0.8526 0.8660; neighbours 1 Ru at 1.95 Å, 5 Ba at 2.60–2.87 Å
N ×2 at 0.6973 0.5973 0.8523; neighbours 1 Ru at 1.94 Å, 5 Ba at 2.60–2.95 Å
N ×2 at 0.4651 0.8698 0.3139; neighbours 1 Ru at 1.83 Å, 6 Ba at 2.96–3.40 Å
Volume 186.1 Å³ per formula unit, formation energy -324 kJ/mol

---

BaRu2N4
Space group P1 (No. 1), 84 atoms in the conventional cell
Cell: a = 10.655 Å, b = 10.658 Å, c = 10.962 Å, α = 90.77 °, β = 90.01 °, γ = 90.07 °
Ba: neighbours 9 to 12 N at 2.68–3.69 Å
Ru: neighbours 4 to 5 N at 1.78–2.58 Å, 0 to 1 Ru at 2.69–2.74 Å
N: neighbours 2 to 3 Ru at 1.78–2.58 Å, 2 to 3 Ba at 2.68–3.69 Å
Volume 103.7 Å³ per formula unit, formation energy 157 kJ/mol

---

Ba2RuN3
Space group P2_1/c (No. 14), 24 atoms in the conventional cell
Cell: a = 6.536 Å, b = 12.961 Å, c = 5.907 Å, β = 116.70 °
Ba ×4 at 0.6215 0.1410 0.5603; neighbours 7 N at 2.72–3.19 Å
Ba ×4 at 0.2205 0.4195 0.3609; neighbours 7 N at 2.70–3.00 Å
Ru ×4 at 0.9853 0.3368 0.7431; neighbours 4 N at 1.87–1.90 Å
N ×4 at 0.0368 0.2489 0.5204; neighbours 2 Ru at 1.88 Å, 4 Ba at 2.84–3.19 Å
N ×4 at 0.6680 0.3681 0.5834; neighbours 1 Ru at 1.90 Å, 5 Ba at 2.70–2.97 Å
N ×4 at 0.8182 0.9507 0.6595; neighbours 1 Ru at 1.87 Å, 5 Ba at 2.72–3.00 Å
Volume 111.7 Å³ per formula unit, formation energy -195 kJ/mol

---

# Relaxed crystal structures (±0.05 eV/atom)

BaRuN2
Space group C222_1 (No. 20), 32 atoms in the conventional cell
Cell: a = 5.573 Å, b = 11.967 Å, c = 7.798 Å
Ba ×8 at 0.2980 0.6620 0.0634
Ru ×8 at 0.2953 0.9494 0.1438
N ×8 at 0.1959 0.6159 0.4131
N ×4 at 0.0000 0.9424 0.2500
N ×4 at 0.0000 0.6645 0.7500
Volume 65.0 Å³ per formula unit, formation energy -0.195 eV/atom

Ba3RuN3
Space group P6_3/m (No. 176), 14 atoms in the conventional cell
Cell: a = 8.113 Å, c = 5.561 Å
Ba ×6 at 0.9042 0.6372 0.2500
Ru ×2 at 0.6667 0.3333 0.7500
N ×6 at 0.8846 0.5702 0.7500
Volume 158.5 Å³ per formula unit, formation energy -0.484 eV/atom
Same arrangement of atoms: Ca3FeN3, Sr3VN3, Ba3CoN3, Ba3CrN3

Ba2RuN2
Space group I4/mmm (No. 139), 10 atoms in the conventional cell
Cell: a = 4.136 Å, c = 13.017 Å
Ba ×4 at 0.5000 0.5000 0.6389
Ru ×2 at 0.0000 0.0000 0.5000
N ×4 at 0.0000 0.0000 0.6396
Volume 111.3 Å³ per formula unit, formation energy -0.425 eV/atom
Same arrangement of atoms: Ba2CrN2, Ba2CuN2, Ba2NiN2

Ba3SbN
Space group Cm (No. 8), 10 atoms in the conventional cell
Cell: a = 7.762 Å, b = 7.717 Å, c = 5.447 Å, β = 90.33 °
Ba ×4 at 0.3441 0.2491 0.9048
Ba ×2 at 0.0926 0.0000 0.4048
Sb ×2 at 0.1007 0.5000 0.3996
N ×2 at 0.1206 0.0000 0.8847
Volume 163.2 Å³ per formula unit, formation energy -0.972 eV/atom